Relaxed crystal structures (computed, machine-learned potential, ±5 kJ/mol per atom)

### TbNi2Cd20
Space group Fd-3m (No. 227), 184 atoms in the conventional cell, origin choice 2
Cell: a = 15.398 Å
Tb ×8 at 0.8750 0.3750 0.8750; neighbours 16 Cd at 3.33–3.38 Å
Cd ×96 at 0.6760 0.3099 0.8099; neighbours 10 Cd at 2.84–3.27 Å, 1 Ni at 3.01 Å, 1 Tb at 3.38 Å
Cd ×48 at 0.8750 0.3750 0.2383; neighbours 2 Ni at 2.73 Å, 10 Cd at 2.90–3.05 Å
Cd ×16 at 0.0000 0.2500 0.7500; neighbours 12 Cd at 3.27 Å, 2 Tb at 3.33 Å
Ni ×16 at 0.0000 0.7500 0.7500; neighbours 12 Cd at 2.73–3.01 Å
Volume 456.4 Å³ per formula unit, formation energy -258 kJ/mol

---

### Ni3H4Si2O9
Space group P31m (No. 157), 18 atoms in the conventional cell
Cell: a = 5.278 Å, c = 7.204 Å
Si ×2 at 0.3333 0.6667 0.1080; neighbours 4 O at 1.59–1.64 Å
Ni ×3 at 0.3326 0.0000 0.7278; neighbours 6 O at 2.01–2.10 Å
H ×3 at 0.6551 0.0000 0.4604; neighbours 1 O at 0.96 Å
H ×1 at 0.0000 0.0000 0.0101; neighbours 1 O at 0.96 Å
O ×2 at 0.3333 0.6667 0.8871; neighbours 1 Si at 1.59 Å, 3 Ni at 2.10 Å
O ×3 at 0.6654 0.0000 0.5936; neighbours 1 H at 0.96 Å, 3 Ni at 2.01 Å
O ×3 at 0.4834 0.4834 0.1916; neighbours 2 Si at 1.64 Å
O ×1 at 0.0000 0.0000 0.8770; neighbours 1 H at 0.96 Å, 3 Ni at 2.06 Å
Volume 173.8 Å³ per formula unit, formation energy -3298 kJ/mol

---

### Mo2SBr2
Space group Cmcm (No. 63), 60 atoms in the conventional cell
Cell: a = 17.242 Å, b = 6.601 Å, c = 11.942 Å
Mo ×8 at 0.5000 0.2435 0.0612; neighbours 3 S at 2.42–2.52 Å, 2 Br at 2.61 Å, 4 Mo at 2.61–2.65 Å
Mo ×16 at 0.5768 0.5843 0.1017; neighbours 2 S at 2.39–2.50 Å, 3 Br at 2.61–2.65 Å, 4 Mo at 2.61–2.67 Å
S ×8 at 0.0000 0.3823 0.3710; neighbours 4 Mo at 2.39–2.52 Å
S ×4 at 0.0000 0.9084 0.2500; neighbours 6 Mo at 2.50 Å
Br ×8 at 0.8184 0.7977 0.7500; neighbours 2 Mo at 2.65 Å
Br ×16 at 0.6511 0.7556 0.9363; neighbours 3 Mo at 2.61–2.62 Å
Volume 113.3 Å³ per formula unit, formation energy -374 kJ/mol

Relaxed crystal structure (±3 kJ/mol per atom)

MgCo2O5
Space group Cmcm (No. 63), 32 atoms in the conventional cell
Cell: a = 3.458 Å, b = 10.189 Å, c = 11.030 Å
Mg ×4 at 0.0000 0.3985 0.2500; neighbours 6 O at 2.02–2.23 Å
Co ×8 at 0.5000 0.2120 0.0977; neighbours 5 O at 1.67–1.94 Å
O ×4 at 0.0000 0.2051 0.7500; neighbours 2 Co at 1.88 Å, 2 Mg at 2.03 Å
O ×8 at 0.5000 0.2051 0.5724; neighbours 3 Co at 1.88–1.94 Å, 1 Mg at 2.23 Å
O ×8 at 0.5000 0.0530 0.1347; neighbours 1 Co at 1.67 Å, 1 Mg at 2.02 Å
Volume 97.2 Å³ per formula unit, formation energy -964 kJ/mol